Relaxed crystal structures (computed, ±1.2 kcal/mol per atom)

### HfRu2Sn
Space group Fm-3m (No. 225), 16 atoms in the conventional cell
Cell: a = 6.367 Å
Hf ×4 at 0.0000 0.0000 0.0000; neighbours 8 Ru at 2.76 Å, 6 Sn at 3.18 Å
Sn ×4 at 0.0000 0.0000 0.5000; neighbours 8 Ru at 2.76 Å, 6 Hf at 3.18 Å
Ru ×8 at 0.2500 0.7500 0.2500; neighbours 4 Sn at 2.76 Å, 4 Hf at 2.76 Å, 6 Ru at 3.18 Å
Volume 64.5 Å³ per formula unit, formation energy -67 kcal/mol
Same arrangement of atoms: CrCu2Al, Mn2ReCo, Ti2CoIr, CuAu2Al

---

### HfTaRu2
Space group Fm-3m (No. 225), 16 atoms in the conventional cell
Cell: a = 6.357 Å
Hf ×4 at 0.0000 0.0000 0.5000; neighbours 8 Ru at 2.75 Å, 6 Ta at 3.18 Å
Ta ×4 at 0.0000 0.0000 0.0000; neighbours 8 Ru at 2.75 Å, 6 Hf at 3.18 Å
Ru ×8 at 0.7500 0.7500 0.2500; neighbours 4 Ta at 2.75 Å, 4 Hf at 2.75 Å, 6 Ru at 3.18 Å
Volume 64.2 Å³ per formula unit, formation energy -53 kcal/mol
Same arrangement of atoms: Mg2AgCd, Ti2TcFe, LiZr2Os, Lu2AgAu

Relaxed crystal structures (±0.05 eV per atom)

### HfTiRu2
Space group P4/mmm (No. 123), 4 atoms in the conventional cell
Cell: a = 4.444 Å, c = 3.152 Å
Hf ×1 at 0.5000 0.5000 0.5000; neighbours 8 Ru at 2.72 Å, 4 Ti at 3.14 Å, 2 Hf at 3.15 Å
Ti ×1 at 0.0000 0.0000 0.5000; neighbours 8 Ru at 2.72 Å, 4 Hf at 3.14 Å, 2 Ti at 3.15 Å
Ru ×2 at 0.0000 0.5000 0.0000; neighbours 4 Hf at 2.72 Å, 4 Ti at 2.72 Å, 6 Ru at 3.14 Å
Volume 62.2 Å³ per formula unit, formation energy -3.05 eV per formula unit
Same arrangement of atoms: ZrTaRe2, Ta2NbW, HfZrRu2, Zr2TcTl

### TmHfRu2
Space group Fm-3m (No. 225), 16 atoms in the conventional cell
Cell: a = 6.530 Å
Tm ×4 at 0.0000 0.0000 0.0000; neighbours 8 Ru at 2.83 Å, 6 Hf at 3.26 Å, 12 Tm at 4.62 Å
Hf ×4 at 0.5000 0.5000 0.5000; neighbours 8 Ru at 2.83 Å, 6 Tm at 3.26 Å
Ru ×8 at 0.2500 0.7500 0.7500; neighbours 4 Tm at 2.83 Å, 4 Hf at 2.83 Å, 6 Ru at 3.26 Å
Volume 69.6 Å³ per formula unit, formation energy -2.44 eV per formula unit
Same arrangement of atoms: YbPd2Zn, PaRu2In, TmHfCo2, ErRh2Cd

### Hf2S
Space group P6_3/mmc (No. 194), 6 atoms in the conventional cell
Cell: a = 3.359 Å, c = 11.767 Å
Hf ×4 at 0.6667 0.3333 0.8995; neighbours 3 S at 2.62 Å
S ×2 at 0.0000 0.0000 0.7500; neighbours 6 Hf at 2.62 Å
Volume 57.5 Å³ per formula unit, formation energy -3.66 eV per formula unit
Same arrangement of atoms: TaSe2, LaBr2, Hf2Se, NbSe2

### HfS2
Space group P-3m1 (No. 164), 3 atoms in the conventional cell
Cell: a = 3.622 Å, c = 5.841 Å
Hf ×1 at 0.0000 0.0000 0.0000; neighbours 6 S at 2.54 Å
S ×2 at 0.6667 0.3333 0.7530; neighbours 3 Hf at 2.54 Å
Volume 66.4 Å³ per formula unit, formation energy -5.34 eV per formula unit
Same arrangement of atoms: HfSe2, CdCl2, SiTe2, TmI2

### HfS3
Space group P2_1/m (No. 11), 8 atoms in the conventional cell
Cell: a = 5.086 Å, b = 3.589 Å, c = 8.924 Å, β = 97.52 °
Hf ×2 at 0.2856 0.7500 0.1556; neighbours 8 S at 2.58–2.70 Å
S ×2 at 0.8764 0.7500 0.6682; neighbours 1 S at 2.08 Å, 2 Hf at 2.59 Å
S ×2 at 0.2375 0.2500 0.9461; neighbours 4 Hf at 2.58–2.70 Å
S ×2 at 0.5321 0.2500 0.3295; neighbours 1 S at 2.08 Å, 2 Hf at 2.59 Å
Volume 80.7 Å³ per formula unit, formation energy -5.61 eV per formula unit

### Hf2Se3S3
Space group Pm (No. 6), 8 atoms in the conventional cell
Cell: a = 5.270 Å, b = 3.660 Å, c = 9.234 Å, β = 97.79 °
Hf ×1 at 0.7128 0.5000 0.3397; neighbours 2 S at 2.59 Å, 6 Se at 2.71–2.81 Å
Hf ×1 at 0.2875 0.0000 0.6631; neighbours 4 S at 2.59 Å, 4 Se at 2.70–2.81 Å
Se ×1 at 0.4579 0.0000 0.1568; neighbours 1 S at 2.23 Å, 2 Hf at 2.72 Å
Se ×1 at 0.2373 0.5000 0.4456; neighbours 4 Hf at 2.70–2.81 Å
Se ×1 at 0.7624 0.0000 0.5577; neighbours 4 Hf at 2.71–2.81 Å
S ×1 at 0.1312 0.5000 0.8298; neighbours 1 S at 2.09 Å, 2 Hf at 2.60 Å
S ×1 at 0.8843 0.0000 0.1805; neighbours 1 Se at 2.23 Å, 2 Hf at 2.59 Å
S ×1 at 0.5266 0.5000 0.8267; neighbours 1 S at 2.09 Å, 2 Hf at 2.59 Å
Volume 176.5 Å³ per formula unit, formation energy -10.16 eV per formula unit